## Polymorphs of Na4MnO4 (computed, ±1.4 kcal/mol)

1) P-1, 119.3 Å³ per formula unit, relative energy 0.0 kcal/mol
   Na: 4 to 6 O at 2.28–2.92 Å
   Mn: 4 O at 1.78–1.79 Å
   O: 1 Mn at 1.78–1.79 Å, 5 Na at 2.28–2.92 Å

2) Pc, 124.9 Å³ per formula unit, relative energy 11.6 kcal/mol
   Na: 4 to 5 O at 2.24–2.66 Å
   Mn: 4 O at 1.75–1.85 Å
   O: 1 Mn at 1.75–1.85 Å, 4 to 5 Na at 2.24–2.66 Å

---

## Polymorphs of Na4NiO4 (±7 meV/atom)

1) P-1, 117.1 Å³ per formula unit, relative energy 0 meV/atom; a = 5.701 Å, b = 5.712 Å, c = 8.088 Å, α = 72.2 °, β = 88.2 °, γ = 69.6 °
   Na: 4 to 6 O at 2.28–2.98 Å
   Ni: 4 O at 1.78 Å
   O: 1 Ni at 1.78 Å, 5 Na at 2.28–2.98 Å

2) Pc, 128.9 Å³ per formula unit, relative energy 75 meV/atom; a = 9.969 Å, b = 5.825 Å, c = 17.780 Å, β = 93.1 °
   Na: 4 to 6 O at 2.20–2.89 Å
   Ni: 4 O at 1.75–1.86 Å
   O: 1 Ni at 1.75–1.86 Å, 4 to 5 Na at 2.20–2.89 Å

3) P1, 125.9 Å³ per formula unit, relative energy 69 meV/atom; a = 5.840 Å, b = 9.768 Å, c = 17.770 Å, α = 83.8 °, β = 88.6 °, γ = 88.2 °
   Na: 4 to 6 O at 2.16–3.03 Å
   Ni: 4 O at 1.75–1.88 Å
   O: 1 Ni at 1.75–1.88 Å, 4 to 6 Na at 2.16–3.03 Å